## Crystal structures (computed, from a machine-learned potential, ±3 kJ/mol per atom)

ZnFeF4
Space group C2/c (No. 15), 24 atoms in the conventional cell
Cell: a = 11.167 Å, b = 5.290 Å, c = 5.022 Å, β = 114.40 °
Zn ×4; neighbours 6 F at 1.96–2.11 Å
Fe ×4; neighbours 6 F at 1.95–2.28 Å
F ×8; neighbours 1 Fe at 1.95 Å, 2 Zn at 2.04–2.11 Å
F ×8; neighbours 1 Zn at 1.96 Å, 2 Fe at 2.12–2.28 Å
Volume 67.6 Å³ per formula unit, formation energy -1447 kJ/mol

FeZr3F6
Space group Cm (No. 8), 20 atoms in the conventional cell
Cell: a = 17.445 Å, b = 3.284 Å, c = 5.538 Å, β = 97.26 °
Zr ×2; neighbours 6 F at 2.05–2.21 Å
Zr ×2; neighbours 2 F at 2.16–2.29 Å
Zr ×2; neighbours 2 F at 2.09–2.15 Å
Fe ×2; neighbours 6 F at 1.94–2.18 Å
F ×2; neighbours 2 Zr at 2.05–2.15 Å
F ×2; neighbours 1 Fe at 1.94 Å, 1 Zr at 2.09 Å
F ×2; neighbours 1 Fe at 2.18 Å, 2 Zr at 2.19 Å
F ×2; neighbours 2 Fe at 2.09 Å, 1 Zr at 2.21 Å
F ×2; neighbours 2 Fe at 2.11 Å, 1 Zr at 2.16 Å
F ×2; neighbours 3 Zr at 2.15–2.29 Å
Volume 157.4 Å³ per formula unit, formation energy -2362 kJ/mol

## Crystal structures (±0.05 eV per atom)

### Fe2Zr2F3
Space group P1 (No. 1), 14 atoms in the conventional cell
Cell: a = 5.345 Å, b = 5.349 Å, c = 7.662 Å, α = 83.59 °, β = 87.85 °, γ = 61.64 °
Zr ×1 at 0.8569 0.0880 0.8592
Zr ×1 at 0.5344 0.7674 0.7227
Zr ×1 at 0.5363 0.1791 0.2950
Zr ×1 at 0.8535 0.5558 0.0971
Fe ×1 at 0.3692 0.5519 0.9879
Fe ×1 at 0.1933 0.8626 0.2085
Fe ×1 at 0.3716 0.0641 0.9858
Fe ×1 at 0.1735 0.4436 0.7587
F ×1 at 0.8643 0.3883 0.6324
F ×1 at 0.3647 0.9375 0.4550
F ×1 at 0.3350 0.4388 0.4903
F ×1 at 0.7986 0.9518 0.6123
F ×1 at 0.8747 0.2597 0.3238
F ×1 at 0.8740 0.7593 0.3233
Volume 95.8 Å³ per formula unit, formation energy −12.72 eV per formula unit

---

### GaF3
Space group P1 (No. 1), 8 atoms in the conventional cell
Cell: a = 3.850 Å, b = 6.406 Å, c = 6.776 Å, α = 96.91 °, β = 102.08 °, γ = 91.35 °
Ga ×1 at 0.4123 0.7740 0.1670
Ga ×1 at 0.8955 0.2184 0.0826
F ×1 at 0.5902 0.5897 0.6955
F ×1 at 0.7255 0.9081 0.0046
F ×1 at 0.8787 0.0377 0.5663
F ×1 at 0.4794 0.4084 0.5526
F ×1 at 0.3210 0.0842 0.2428
F ×1 at 0.1974 0.9795 0.6886
Volume 81.0 Å³ per formula unit, formation energy −3.17 eV per formula unit

---

### GaF3
Space group R-3c (No. 167), 24 atoms in the conventional cell
Cell: a = 4.922 Å, c = 13.017 Å
Ga ×6 at 0.6667 0.3333 0.3333
F ×18 at 0.3333 0.0501 0.4167
Volume 45.5 Å³ per formula unit, formation energy −11.76 eV per formula unit
Same arrangement of atoms: CoF3, TeO3, InF3, AlH3

---

### K2GaH3P2O8F2
Space group P2_1 (No. 4), 36 atoms in the conventional cell
Cell: a = 4.712 Å, b = 8.244 Å, c = 10.733 Å, β = 92.72 °
K ×2 at 0.0097 0.6011 0.0801
K ×2 at 0.9951 0.3994 0.4156
Ga ×2 at 0.9974 0.0046 0.2498
P ×2 at 0.5118 0.7666 0.3368
P ×2 at 0.4808 0.2420 0.1671
H ×2 at 0.5450 0.6588 0.5246
H ×2 at 0.4585 0.3435 0.9773
H ×2 at 0.5195 0.5200 0.2537
O ×2 at 0.2498 0.8121 0.2596
O ×2 at 0.7440 0.1913 0.2439
O ×2 at 0.4012 0.7090 0.4665
O ×2 at 0.5982 0.2907 0.0352
O ×2 at 0.7361 0.8942 0.3599
O ×2 at 0.2631 0.1086 0.1432
O ×2 at 0.6577 0.6171 0.2781
O ×2 at 0.3444 0.3913 0.2221
F ×2 at 0.8198 0.9099 0.1055
F ×2 at 0.1782 0.0907 0.3981
Volume 208.3 Å³ per formula unit, formation energy −41.74 eV per formula unit

---

### MnGaH4O2F5
Space group Imma (No. 74), 52 atoms in the conventional cell
Cell: a = 7.458 Å, b = 10.724 Å, c = 6.597 Å
Mn ×4 at 0.5000 0.5000 0.5000
Ga ×4 at 0.7500 0.2500 0.2500
H ×16 at 0.8965 0.0937 0.6154
O ×8 at 0.5000 0.4273 0.8026
F ×4 at 0.5000 0.7500 0.8167
F ×16 at 0.2130 0.8736 0.9451
Volume 131.9 Å³ per formula unit, formation energy −27.74 eV per formula unit

---

### GaH6N2F3
Space group C2/m (No. 12), 24 atoms in the conventional cell
Cell: a = 9.650 Å, b = 3.950 Å, c = 6.870 Å, β = 132.26 °
Ga ×2 at 0.5000 0.0000 0.5000
H ×4 at 0.1729 0.0000 0.0362
H ×8 at 0.8367 0.2055 0.7664
N ×4 at 0.2212 0.0000 0.2208
F ×4 at 0.5164 0.0000 0.2426
F ×2 at 0.5000 0.5000 0.5000
Volume 96.9 Å³ per formula unit, formation energy −15.39 eV per formula unit

---

### GaH9N3F3
Space group P2_1/c (No. 14), 64 atoms in the conventional cell
Cell: a = 8.446 Å, b = 7.252 Å, c = 8.099 Å, β = 90.36 °
Ga ×2 at 0.0000 0.5000 0.5000
Ga ×2 at 0.5000 0.0000 0.5000
H ×4 at 0.9902 0.3406 0.8979
H ×4 at 0.9606 0.3419 0.0981
H ×4 at 0.8165 0.2901 0.9731
H ×4 at 0.7713 0.5869 0.7073
H ×4 at 0.7424 0.6892 0.5268
H ×4 at 0.6993 0.4697 0.5523
H ×4 at 0.7059 0.9604 0.7340
H ×4 at 0.5407 0.8667 0.7988
H ×4 at 0.5643 0.0888 0.8056
N ×4 at 0.9350 0.2725 0.9918
N ×4 at 0.7791 0.5697 0.5823
N ×4 at 0.5855 0.9754 0.7345
F ×4 at 0.9253 0.5274 0.2772
F ×4 at 0.6939 0.9058 0.4198
F ×4 at 0.5819 0.2463 0.4936
Volume 124.0 Å³ per formula unit, formation energy −17.05 eV per formula unit

---

### GaH4NF4
Space group I4/mcm (No. 140), 40 atoms in the conventional cell
Cell: a = 5.218 Å, c = 12.729 Å
Ga ×4 at 0.0000 0.0000 0.5000
H ×16 at 0.8880 0.6120 0.2030
N ×4 at 0.0000 0.5000 0.2500
F ×8 at 0.6862 0.1862 0.0000
F ×8 at 0.5000 0.5000 0.3562
Volume 86.6 Å³ per formula unit, formation energy −17.41 eV per formula unit